Crystal structures (calculated, from a machine-learned potential, ±1.2 kcal/mol per atom)

### Lu5Co19P12
Space group P-62m (No. 189), 36 atoms in the conventional cell
Cell: a = 11.909 Å, c = 3.621 Å
Lu ×2 at 0.3333 0.6667 0.5000; neighbours 6 P at 2.77 Å, 12 Co at 2.96–3.49 Å, 2 Lu at 3.62 Å
Lu ×3 at 0.1851 0.0000 0.0000; neighbours 8 P at 2.79–3.66 Å, 10 Co at 2.85–3.08 Å, 4 Lu at 3.62–3.82 Å
Co ×6 at 0.1991 0.3768 0.5000; neighbours 4 P at 2.25–2.30 Å, 5 Co at 2.58–2.65 Å, 3 Lu at 2.95–2.99 Å
Co ×3 at 0.5509 0.0000 0.5000; neighbours 5 P at 2.23–2.56 Å, 8 Co at 2.65–2.72 Å, 2 Lu at 3.49 Å
Co ×6 at 0.1262 0.4828 0.0000; neighbours 4 P at 2.19–2.33 Å, 5 Co at 2.59–2.72 Å, 3 Lu at 2.96–3.08 Å
Co ×3 at 0.7152 0.0000 0.0000; neighbours 4 P at 2.19–2.21 Å, 6 Co at 2.58–2.67 Å, 2 Lu at 2.98 Å
Co ×1 at 0.0000 0.0000 0.5000; neighbours 3 P at 2.13 Å, 6 Lu at 2.85 Å
P ×3 at 0.3638 0.0000 0.5000; neighbours 7 Co at 2.23–2.33 Å, 2 Lu at 2.79 Å
P ×6 at 0.3163 0.4823 0.0000; neighbours 7 Co at 2.19–2.56 Å, 3 Lu at 2.77–3.66 Å
P ×3 at 0.8211 0.0000 0.5000; neighbours 5 Co at 2.13–2.25 Å, 4 Lu at 2.82 Å
Volume 444.8 Å³ per formula unit, formation energy -764 kcal/mol

---

### LuCo3P2
Space group Pmmn (No. 59), 36 atoms in the conventional cell, origin choice 2
Cell: a = 3.636 Å, b = 10.447 Å, c = 12.065 Å
Lu ×2 at 0.7500 0.2500 0.5245; neighbours 6 P at 2.79–2.88 Å, 10 Co at 2.83–3.16 Å, 4 Lu at 3.64–3.76 Å
Lu ×4 at 0.2500 0.5695 0.2059; neighbours 6 P at 2.76–2.82 Å, 10 Co at 2.84–3.38 Å, 4 Lu at 3.64–3.77 Å
Co ×2 at 0.2500 0.2500 0.1613; neighbours 5 P at 2.27–2.51 Å, 8 Co at 2.66–2.77 Å, 2 Lu at 3.38 Å
Co ×2 at 0.2500 0.2500 0.7038; neighbours 3 P at 2.14–2.20 Å, 6 Lu at 2.83 Å
Co ×2 at 0.7500 0.2500 0.9876; neighbours 4 P at 2.18–2.22 Å, 6 Co at 2.52–2.77 Å, 2 Lu at 3.00 Å
Co ×4 at 0.2500 0.0832 0.9952; neighbours 4 P at 2.22–2.28 Å, 5 Co at 2.52–2.66 Å, 3 Lu at 3.00–3.04 Å
Co ×4 at 0.2500 0.0480 0.4314; neighbours 4 P at 2.24–2.33 Å, 4 Co at 2.62–2.66 Å, 4 Lu at 2.98–3.16 Å
Co ×4 at 0.2500 0.6280 0.7084; neighbours 4 P at 2.23–2.33 Å, 5 Co at 2.55–2.72 Å, 3 Lu at 2.94–3.09 Å
P ×2 at 0.2500 0.2500 0.8815; neighbours 5 Co at 2.14–2.22 Å, 4 Lu at 2.82 Å
P ×2 at 0.2500 0.2500 0.3492; neighbours 7 Co at 2.27–2.33 Å, 2 Lu at 2.79 Å
P ×4 at 0.2500 0.0648 0.6175; neighbours 5 Co at 2.20–2.29 Å, 4 Lu at 2.80–2.88 Å
P ×4 at 0.2500 0.5954 0.8908; neighbours 7 Co at 2.18–2.51 Å, 2 Lu at 2.76 Å
Volume 76.4 Å³ per formula unit, formation energy -135 kcal/mol

---

### LuScCo2
Space group Fm-3m (No. 225), 16 atoms in the conventional cell
Cell: a = 6.399 Å
Lu ×4 at 0.0000 0.0000 0.0000; neighbours 8 Co at 2.77 Å, 6 Sc at 3.20 Å, 12 Lu at 4.53 Å
Sc ×4 at 0.0000 0.5000 0.0000; neighbours 8 Co at 2.77 Å, 6 Lu at 3.20 Å
Co ×8 at 0.7500 0.7500 0.2500; neighbours 4 Lu at 2.77 Å, 4 Sc at 2.77 Å, 6 Co at 3.20 Å
Volume 65.5 Å³ per formula unit, formation energy -28 kcal/mol